Crystal structure (computed, ±1.2 kcal/mol per atom)

Pb3Re3N5
Space group P-1 (No. 2), 22 atoms in the conventional cell
Cell: a = 6.102 Å, b = 7.557 Å, c = 8.260 Å, α = 105.19 °, β = 98.70 °, γ = 90.45 °
Re ×2 at 0.8795 0.3544 0.9835; neighbours 4 N at 1.91–2.05 Å, 1 Re at 2.57 Å
Re ×2 at 0.6692 0.9871 0.6179; neighbours 4 N at 1.92–1.99 Å, 2 Re at 2.66 Å
Re ×2 at 0.0934 0.9393 0.7225; neighbours 4 N at 1.78–1.98 Å, 1 Re at 2.66 Å
Pb ×2 at 0.7649 0.4631 0.5450; neighbours 4 N at 2.36–3.07 Å
Pb ×2 at 0.6378 0.8063 0.9063; neighbours 3 N at 2.49–2.96 Å
Pb ×2 at 0.6063 0.6207 0.1948; neighbours 2 N at 3.12 Å
N ×2 at 0.8992 0.1486 0.7788; neighbours 3 Re at 1.95–1.99 Å
N ×2 at 0.8577 0.7843 0.5641; neighbours 2 Re at 1.92–1.94 Å, 3 Pb at 2.45–3.12 Å
N ×2 at 0.8786 0.5401 0.8418; neighbours 2 Re at 1.91–2.05 Å, 3 Pb at 2.36–3.13 Å
N ×2 at 0.3436 0.9487 0.6014; neighbours 3 Re at 1.96–1.99 Å, 1 Pb at 3.06 Å
N ×2 at 0.1743 0.8288 0.8861; neighbours 2 Re at 1.78–2.02 Å, 2 Pb at 2.82–2.96 Å
Volume 181.5 Å³ per formula unit, formation energy 127 kcal/mol